Crystal structure (computed, machine-learned potential, ±0.03 eV/atom)

### Sr2ScTaO6
Space group P2_1/c (No. 14), 20 atoms in the conventional cell
Cell: a = 5.679 Å, b = 5.680 Å, c = 9.828 Å, β = 125.26 °
Sr ×4 at 0.2463 0.5210 0.7501; neighbours 12 O at 2.53–3.25 Å
Sc ×2 at 0.5000 0.0000 0.0000; neighbours 6 O at 2.09 Å
Ta ×2 at 0.0000 0.0000 0.5000; neighbours 6 O at 1.98 Å
O ×4 at 0.3025 0.9899 0.7433; neighbours 1 Ta at 1.98 Å, 1 Sc at 2.09 Å, 4 Sr at 2.53–3.16 Å
O ×4 at 0.2408 0.2846 0.9695; neighbours 1 Ta at 1.98 Å, 1 Sc at 2.09 Å, 4 Sr at 2.56–3.24 Å
O ×4 at 0.1834 0.7724 0.9689; neighbours 1 Ta at 1.98 Å, 1 Sc at 2.09 Å, 4 Sr at 2.55–3.25 Å
Volume 129.4 Å³ per formula unit, formation energy -3.575 eV/atom

* * *

Crystal structure (±3 kJ/mol per atom)

Sr2ScVO6
Space group Fm-3m (No. 225), 40 atoms in the conventional cell
Cell: a = 7.847 Å
Sr ×8 at 0.7500 0.2500 0.2500; neighbours 12 O at 2.78 Å
Sc ×4 at 0.0000 0.0000 0.5000; neighbours 6 O at 2.06 Å
V ×4 at 0.0000 0.0000 0.0000; neighbours 6 O at 1.87 Å
O ×24 at 0.7621 0.5000 0.5000; neighbours 1 V at 1.87 Å, 1 Sc at 2.06 Å, 4 Sr at 2.78 Å
Volume 120.8 Å³ per formula unit, formation energy -3130 kJ/mol